## Relaxed crystal structures (computed, ±3 kJ/mol per atom)

### NaNiO2
Space group P-1 (No. 2), 16 atoms in the conventional cell
Cell: a = 2.991 Å, b = 4.975 Å, c = 10.838 Å, α = 102.76 °, β = 96.33 °, γ = 92.11 °
Na ×2 at 0.8719 0.5323 0.7501
Na ×2 at 0.4027 0.0318 0.7499
Ni ×2 at 0.2500 0.2500 0.5000
Ni ×1 at 0.5000 0.5000 0.0000
Ni ×1 at 0.0000 0.0000 0.0000
O ×2 at 0.3280 0.6194 0.5977
O ×2 at 0.8311 0.1194 0.5979
O ×2 at 0.5868 0.2255 0.0967
O ×2 at 0.9959 0.7275 0.0971
Volume 39.0 Å³ per formula unit, formation energy -534 kJ/mol

---

### Na2Ni2O5
Space group P1 (No. 1), 18 atoms in the conventional cell
Cell: a = 4.924 Å, b = 6.383 Å, c = 6.943 Å, α = 110.40 °, β = 95.66 °, γ = 105.88 °
Na ×1 at 0.2014 0.3939 0.4060
Na ×1 at 0.5532 0.6952 0.2076
Na ×1 at 0.8651 0.1101 0.5990
Na ×1 at 0.9674 0.4987 0.0072
Ni ×1 at 0.4027 0.8052 0.8015
Ni ×1 at 0.9984 0.9971 0.9964
Ni ×1 at 0.8030 0.6025 0.6025
Ni ×1 at 0.5958 0.1973 0.1968
O ×1 at 0.0995 0.9063 0.7286
O ×1 at 0.1042 0.5190 0.7097
O ×1 at 0.3001 0.8913 0.0701
O ×1 at 0.2938 0.2869 0.0933
O ×1 at 0.5307 0.7426 0.5509
O ×1 at 0.7024 0.6943 0.8725
O ×1 at 0.5620 0.2848 0.4774
O ×1 at 0.7022 0.1070 0.9248
O ×1 at 0.8450 0.5117 0.3206
O ×1 at 0.8668 0.0547 0.2452
Volume 96.0 Å³ per formula unit, formation energy -1058 kJ/mol

---

### Na3NiO2
Space group P2_1/c (No. 14), 24 atoms in the conventional cell
Cell: a = 5.726 Å, b = 8.761 Å, c = 7.743 Å, β = 111.34 °
Na ×4 at 0.2433 0.7862 0.8124
Na ×4 at 0.7444 0.5347 0.3741
Na ×4 at 0.7554 0.9692 0.5001
Ni ×4 at 0.2967 0.1776 0.8285
O ×4 at 0.0587 0.0369 0.7786
O ×4 at 0.4747 0.6769 0.1142
Volume 90.5 Å³ per formula unit, formation energy -732 kJ/mol